## Crystal structures (computed, from a machine-learned potential, ±3 kJ/mol per atom)

SrCaNdSbO6
Space group F-43m (No. 216), 40 atoms in the conventional cell
Cell: a = 8.393 Å
Sr ×4 at 0.0000 0.0000 0.5000; neighbours 12 O at 2.97 Å
Ca ×4 at 0.0000 0.0000 0.0000; neighbours 12 O at 2.97 Å
Nd ×4 at 0.2500 0.7500 0.2500; neighbours 6 O at 2.24 Å
Sb ×4 at 0.2500 0.2500 0.2500; neighbours 6 O at 1.95 Å
O ×24 at 0.0172 0.2500 0.2500; neighbours 1 Sb at 1.95 Å, 1 Nd at 2.24 Å, 2 Ca at 2.97 Å, 2 Sr at 2.97 Å
Volume 147.8 Å³ per formula unit, formation energy -2700 kJ/mol
Same arrangement of atoms: SrCrBiSbO6, SrHfTiSnO6, NaLaHfZrO6, EuTiSnNbO6

SrCaNdSbO6
Space group P-1 (No. 2), 20 atoms in the conventional cell
Cell: a = 5.743 Å, b = 5.916 Å, c = 8.240 Å, α = 89.96 °, β = 89.62 °, γ = 89.89 °
Sr ×2 at 0.4897 0.4518 0.2517; neighbours 9 O at 2.49–3.39 Å
Ca ×2 at 0.0146 0.9530 0.2493; neighbours 8 O at 2.35–3.00 Å
Nd ×1 at 0.0000 0.5000 0.0000; neighbours 6 O at 2.31 Å
Nd ×1 at 0.5000 0.0000 0.5000; neighbours 6 O at 2.28–2.34 Å
Sb ×1 at 0.5000 0.0000 0.0000; neighbours 6 O at 1.98 Å
Sb ×1 at 0.0000 0.5000 0.5000; neighbours 6 O at 1.98–2.00 Å
O ×2 at 0.7780 0.8164 0.9412; neighbours 1 Sb at 1.99 Å, 1 Nd at 2.32 Å, 2 Ca at 2.39–3.00 Å, 1 Sr at 2.73 Å
O ×2 at 0.7174 0.3178 0.5397; neighbours 1 Sb at 1.98 Å, 1 Nd at 2.28 Å, 2 Sr at 2.49–2.83 Å, 1 Ca at 2.82 Å
O ×2 at 0.6808 0.2751 0.9447; neighbours 1 Sb at 1.98 Å, 1 Nd at 2.31 Å, 2 Sr at 2.49–2.94 Å, 1 Ca at 2.72 Å
O ×2 at 0.8267 0.7814 0.5631; neighbours 1 Sb at 2.00 Å, 1 Nd at 2.34 Å, 2 Ca at 2.39–2.97 Å, 1 Sr at 2.74 Å
O ×2 at 0.6132 0.0287 0.2278; neighbours 1 Sb at 2.00 Å, 1 Nd at 2.34 Å, 1 Ca at 2.35 Å, 1 Sr at 2.61 Å
O ×2 at 0.9103 0.5567 0.2712; neighbours 1 Sb at 1.99 Å, 1 Nd at 2.31 Å, 1 Ca at 2.43 Å, 2 Sr at 2.50–3.39 Å
Volume 140.0 Å³ per formula unit, formation energy -2848 kJ/mol

SrCaNdSbO6
Space group F-43m (No. 216), 40 atoms in the conventional cell
Cell: a = 8.185 Å
Sr ×4 at 0.7500 0.2500 0.2500; neighbours 12 O at 2.90 Å
Ca ×4 at 0.0000 0.0000 0.5000; neighbours 6 O at 2.16 Å
Nd ×4 at 0.2500 0.2500 0.2500; neighbours 12 O at 2.90 Å
Sb ×4 at 0.0000 0.0000 0.0000; neighbours 6 O at 1.94 Å
O ×24 at 0.7634 0.0000 0.0000; neighbours 1 Sb at 1.94 Å, 1 Ca at 2.16 Å, 2 Sr at 2.90 Å, 2 Nd at 2.90 Å
Volume 137.1 Å³ per formula unit, formation energy -2683 kJ/mol
Same arrangement of atoms: LiBaLaTeO6, NaLaInNbO6, BaPrEuFeO6, KGdZrTiO6

Ca2NdTaO6
Space group Pc (No. 7), 20 atoms in the conventional cell
Cell: a = 5.586 Å, b = 5.875 Å, c = 9.789 Å, β = 124.40 °
Ca ×2 at 0.4985 0.7551 0.4996; neighbours 6 O at 2.25–2.32 Å
Ca ×2 at 0.2694 0.8043 0.7541; neighbours 8 O at 2.32–2.99 Å
Nd ×2 at 0.7262 0.6886 0.2431; neighbours 8 O at 2.30–3.03 Å
Ta ×2 at 0.9979 0.2466 0.4988; neighbours 6 O at 1.97–2.01 Å
O ×2 at 0.1042 0.1905 0.7290; neighbours 1 Ta at 2.01 Å, 1 Nd at 2.30 Å, 2 Ca at 2.32–2.41 Å
O ×2 at 0.8874 0.3065 0.2704; neighbours 1 Ta at 1.99 Å, 2 Ca at 2.32 Å, 1 Nd at 2.38 Å
O ×2 at 0.7597 0.0370 0.9263; neighbours 1 Ta at 2.00 Å, 3 Ca at 2.31–2.99 Å, 1 Nd at 2.34 Å
O ×2 at 0.2484 0.4736 0.0729; neighbours 1 Ta at 2.01 Å, 2 Ca at 2.32–2.36 Å, 2 Nd at 2.54–3.03 Å
O ×2 at 0.3477 0.0740 0.5567; neighbours 1 Ta at 1.98 Å, 3 Ca at 2.25–2.83 Å, 1 Nd at 2.32 Å
O ×2 at 0.6605 0.4285 0.4491; neighbours 1 Ta at 1.97 Å, 2 Ca at 2.29–2.36 Å, 2 Nd at 2.71–2.77 Å
Volume 132.5 Å³ per formula unit, formation energy -3354 kJ/mol